Crystal structures of Mg14HfGa (calculated, ±10 kJ/mol)

a) P-6m2, 349.7 Å³ per formula unit, energy above the lowest 19.0 kJ/mol; a = 6.327 Å, c = 10.086 Å
   Hf: 12 Mg at 3.10–3.16 Å
   Mg: 10 to 12 Mg at 3.06–3.27 Å, 0 to 2 Ga at 3.06–3.16 Å, 0 to 2 Hf at 3.10–3.16 Å
   Ga: 12 Mg at 3.06–3.16 Å
b) Amm2, 347.7 Å³ per formula unit, energy above the lowest 0.0 kJ/mol; a = 10.190 Å, b = 6.166 Å, c = 11.068 Å
   Hf: 10 Mg at 3.08–3.19 Å, 2 Ga at 3.08 Å
   Mg: 8 to 12 Mg at 3.04–3.21 Å, 0 to 2 Ga at 3.04–3.23 Å, 0 to 2 Hf at 3.08–3.19 Å
   Ga: 10 Mg at 3.04–3.23 Å, 2 Hf at 3.08 Å